Bond lengths by coordination number (calculated)

bond   neighbours  average length, median (Å)  average length, middle 80% (Å)  crystals  example
Ni–Cl  4           2.34                        2.19–2.39                       13        NiCl2O2
Pd–Cl  4           2.30                        2.30–2.31                       31        PdAu2N4Cl8
Pt–Cl  4           2.30                        2.29–2.31                       13        Cs2PtCl4